Crystal structure (calculated, machine-learned potential, ±1.2 kcal/mol per atom)

### Ca7VN6
Space group Pbcn (No. 60), 56 atoms in the conventional cell
Cell: a = 11.021 Å, b = 6.278 Å, c = 12.880 Å
Ca ×8 at 0.0375 0.2292 0.4787; neighbours 5 N at 2.39–3.14 Å
Ca ×8 at 0.2328 0.3456 0.1284; neighbours 5 N at 2.39–2.68 Å
Ca ×8 at 0.2904 0.1124 0.3801; neighbours 5 N at 2.35–3.02 Å
Ca ×4 at 0.0000 0.9533 0.2500; neighbours 4 N at 2.51–2.58 Å
V ×4 at 0.0000 0.4503 0.2500; neighbours 4 N at 1.83–1.86 Å
N ×8 at 0.1239 0.2747 0.2975; neighbours 1 V at 1.86 Å, 5 Ca at 2.35–2.55 Å
N ×8 at 0.1636 0.0901 0.0041; neighbours 6 Ca at 2.39–2.51 Å
N ×8 at 0.4372 0.1191 0.1473; neighbours 1 V at 1.83 Å, 6 Ca at 2.39–3.14 Å
Volume 222.8 Å³ per formula unit, formation energy −307 kcal/mol

---

Crystal structures

### CaV2N2
Space group P-4m2 (No. 115), 5 atoms in the conventional cell
Cell: a = 3.196 Å, c = 7.676 Å
Ca ×1 at 0.0000 0.0000 0.0000; neighbours 4 N at 2.30 Å
V ×2 at 0.5000 0.5000 0.6630; neighbours 2 N at 1.85 Å, 1 V at 2.50 Å
N ×2 at 0.5000 0.0000 0.2151; neighbours 2 V at 1.85 Å, 2 Ca at 2.30 Å
Volume 78.4 Å³ per formula unit, formation energy -32 kcal/mol

### CaVN2
Space group Pbca (No. 61), 64 atoms in the conventional cell
Cell: a = 5.509 Å, b = 10.578 Å, c = 14.944 Å
Ca ×8 at 0.7330 0.0053 0.9342; neighbours 5 N at 2.38–2.86 Å
Ca ×8 at 0.8841 0.2829 0.8094; neighbours 6 N at 2.35–2.77 Å
V ×8 at 0.7218 0.0174 0.6876; neighbours 4 N at 1.79–1.88 Å
V ×8 at 0.8401 0.2709 0.5605; neighbours 4 N at 1.86–1.97 Å
N ×8 at 0.5951 0.4640 0.7858; neighbours 2 V at 1.87 Å, 3 Ca at 2.45–2.65 Å
N ×8 at 0.6825 0.2729 0.9548; neighbours 2 V at 1.86–1.90 Å, 3 Ca at 2.44–2.86 Å
N ×8 at 0.6830 0.4345 0.5867; neighbours 2 V at 1.82–1.97 Å, 3 Ca at 2.38–2.77 Å
N ×8 at 0.7614 0.1839 0.6703; neighbours 2 V at 1.79–1.93 Å, 2 Ca at 2.35–2.42 Å
Volume 54.4 Å³ per formula unit, formation energy -89 kcal/mol

### Ca2WN2
Space group C2/m (No. 12), 20 atoms in the conventional cell
Cell: a = 10.979 Å, b = 5.124 Å, c = 6.546 Å, β = 116.93 °
Ca ×4 at 0.8224 0.5000 0.3705; neighbours 5 N at 2.52–2.66 Å
Ca ×4 at 0.9745 0.0000 0.2312; neighbours 4 N at 2.37–2.58 Å
W ×4 at 0.6443 0.0000 0.1308; neighbours 3 N at 1.88–2.10 Å, 1 W at 2.84 Å
N ×4 at 0.8168 0.0000 0.3867; neighbours 1 W at 1.88 Å, 5 Ca at 2.37–2.66 Å
N ×4 at 0.5021 0.0000 0.7817; neighbours 2 W at 1.94–2.10 Å, 4 Ca at 2.52–2.58 Å
Volume 82.1 Å³ per formula unit, formation energy -78 kcal/mol

### CaWN3
Space group C2/m (No. 12), 20 atoms in the conventional cell
Cell: a = 14.368 Å, b = 3.620 Å, c = 5.777 Å, β = 106.27 °
Ca ×4 at 0.4100 0.0000 0.7116; neighbours 7 N at 2.34–2.65 Å
W ×4 at 0.3428 0.5000 0.1270; neighbours 5 N at 1.77–2.09 Å
N ×4 at 0.3690 0.5000 0.4461; neighbours 1 W at 1.77 Å, 2 Ca at 2.34 Å
N ×4 at 0.0343 0.0000 0.9413; neighbours 1 N at 1.34 Å, 1 W at 1.91 Å, 4 Ca at 2.63–2.65 Å
N ×4 at 0.1916 0.5000 0.0204; neighbours 3 W at 2.00–2.09 Å, 1 Ca at 2.41 Å
Volume 72.1 Å³ per formula unit, formation energy -64 kcal/mol